Relaxed crystal structures (computed, from a machine-learned potential, ±0.05 eV per atom)

NdPdSb
Space group P6_3/mmc (No. 194), 6 atoms in the conventional cell
Cell: a = 4.543 Å, c = 7.836 Å
Nd ×2 at 0.0000 0.0000 0.5000; neighbours 6 Pd at 3.27 Å, 6 Sb at 3.27 Å, 8 Nd at 3.92–4.54 Å
Sb ×2 at 0.3333 0.6667 0.7500; neighbours 3 Pd at 2.62 Å, 6 Nd at 3.27 Å
Pd ×2 at 0.3333 0.6667 0.2500; neighbours 3 Sb at 2.62 Å, 6 Nd at 3.27 Å
Volume 70.0 Å³ per formula unit, formation energy -3.75 eV per formula unit
Same arrangement of atoms: NdPdAs, HoCuGe, UCoGe, YCuSi

NdPd2Si
Space group Pnma (No. 62), 16 atoms in the conventional cell
Cell: a = 7.530 Å, b = 6.839 Å, c = 5.583 Å
Nd ×4 at 0.4670 0.7500 0.1445; neighbours 10 Pd at 2.97–3.52 Å, 5 Si at 3.01–3.67 Å, 4 Nd at 3.81–3.95 Å
Si ×4 at 0.1247 0.7500 0.8510; neighbours 6 Pd at 2.49–2.64 Å, 5 Nd at 3.01–3.67 Å
Pd ×8 at 0.3267 0.5519 0.5938; neighbours 3 Si at 2.49–2.64 Å, 4 Pd at 2.71–3.10 Å, 5 Nd at 2.97–3.52 Å
Volume 71.9 Å³ per formula unit, formation energy -3.88 eV per formula unit

---

Relaxed crystal structures (±1.2 kcal/mol per atom)

### Nd3Pd20Si6
Space group Fm-3m (No. 225), 116 atoms in the conventional cell
Cell: a = 12.191 Å
Nd ×8 at 0.2500 0.7500 0.7500; neighbours 16 Pd at 2.84–3.32 Å
Nd ×4 at 0.0000 0.5000 0.5000; neighbours 12 Pd at 2.99 Å, 6 Si at 3.26 Å
Si ×24 at 0.7674 0.0000 0.5000; neighbours 8 Pd at 2.41–2.45 Å, 1 Nd at 3.26 Å
Pd ×48 at 0.0000 0.1735 0.1735; neighbours 2 Si at 2.41 Å, 9 Pd at 2.64–3.02 Å, 3 Nd at 2.99–3.32 Å
Pd ×32 at 0.8847 0.8847 0.3847; neighbours 3 Si at 2.45 Å, 9 Pd at 2.81–3.02 Å, 1 Nd at 2.84 Å
Volume 453.0 Å³ per formula unit, formation energy -562 kcal/mol
Same arrangement of atoms: Yb3Pd20Si6, Dy3Pd20P6, Ta3Ni20B6, Sc3Ni20B6

### NdPd2Si2
Space group I4/mmm (No. 139), 10 atoms in the conventional cell
Cell: a = 4.169 Å, c = 9.929 Å
Nd ×2 at 0.0000 0.0000 0.0000; neighbours 10 Si at 3.18–3.78 Å, 8 Pd at 3.24 Å, 4 Nd at 4.17 Å
Si ×4 at 0.0000 0.0000 0.6190; neighbours 1 Si at 2.36 Å, 4 Pd at 2.46 Å, 5 Nd at 3.18–3.78 Å
Pd ×4 at 0.0000 0.5000 0.7500; neighbours 4 Si at 2.46 Å, 4 Pd at 2.95 Å, 4 Nd at 3.24 Å
Volume 86.3 Å³ per formula unit, formation energy -113 kcal/mol
Same arrangement of atoms: UPt2Ge2, SmNi2As2, UNi2P2, CeCo2P2

### Nd3Pd5Sn5
Space group C2/m (No. 12), 52 atoms in the conventional cell
Cell: a = 17.253 Å, b = 4.510 Å, c = 14.190 Å, β = 99.58 °
Nd ×4 at 0.1372 0.5000 0.3709; neighbours 6 Pd at 3.05–3.24 Å, 8 Sn at 3.22–3.68 Å, 5 Nd at 4.04–5.01 Å
Nd ×4 at 0.1019 0.5000 0.7143; neighbours 7 Pd at 2.86–3.49 Å, 8 Sn at 3.25–3.51 Å, 4 Nd at 4.10–5.01 Å
Nd ×4 at 0.3636 0.0000 0.9137; neighbours 6 Pd at 3.06–3.24 Å, 9 Sn at 3.21–3.64 Å, 4 Nd at 4.04–4.93 Å
Sn ×4 at 0.4693 0.5000 0.7802; neighbours 3 Pd at 2.68–2.85 Å, 3 Sn at 2.93–3.33 Å, 6 Nd at 3.43–3.63 Å
Sn ×4 at 0.3517 0.5000 0.4492; neighbours 6 Pd at 2.73–2.92 Å, 5 Nd at 3.39–3.68 Å, 2 Sn at 3.40 Å
Sn ×4 at 0.2979 0.5000 0.7606; neighbours 4 Pd at 2.65–2.75 Å, 1 Sn at 2.93 Å, 5 Nd at 3.21–3.34 Å
Sn ×4 at 0.1513 0.0000 0.9044; neighbours 6 Pd at 2.68–2.99 Å, 2 Sn at 3.14–3.33 Å, 5 Nd at 3.47–3.64 Å
Sn ×2 at 0.5000 0.0000 0.5000; neighbours 4 Pd at 2.66 Å, 4 Nd at 3.22–3.25 Å, 4 Sn at 3.40 Å
Sn ×2 at 0.5000 0.5000 0.0000; neighbours 4 Pd at 2.90 Å, 4 Sn at 3.08–3.14 Å, 4 Nd at 3.34 Å
Pd ×4 at 0.0358 0.5000 0.8866; neighbours 6 Sn at 2.85–2.99 Å, 3 Nd at 2.86–3.07 Å, 1 Pd at 3.41 Å
Pd ×4 at 0.2836 0.5000 0.2606; neighbours 4 Sn at 2.65–2.76 Å, 4 Nd at 2.98–3.24 Å, 4 Pd at 3.38–3.47 Å
Pd ×4 at 0.2392 0.5000 0.5686; neighbours 4 Sn at 2.73–2.78 Å, 4 Pd at 3.04–3.38 Å, 4 Nd at 3.05–3.39 Å
Pd ×4 at 0.2363 0.5000 0.9275; neighbours 4 Sn at 2.68–2.81 Å, 5 Pd at 3.04–3.47 Å, 4 Nd at 3.06–3.49 Å
Pd ×4 at 0.4912 0.5000 0.5977; neighbours 5 Sn at 2.66–2.92 Å, 1 Pd at 2.84 Å, 4 Nd at 3.23 Å
Volume 272.2 Å³ per formula unit, formation energy -279 kcal/mol